Crystal structures (computed, ±0.05 eV per atom)

CuAlBr4
Space group P-42c (No. 112), 12 atoms in the conventional cell
Cell: a = 5.674 Å, c = 10.504 Å
Al ×2 at 0.0000 0.5000 0.2500; neighbours 4 Br at 2.30 Å
Cu ×2 at 0.5000 0.5000 0.5000; neighbours 4 Br at 2.46 Å
Br ×8 at 0.2302 0.7455 0.3728; neighbours 1 Al at 2.30 Å, 1 Cu at 2.46 Å
Volume 169.1 Å³ per formula unit, formation energy -6.47 eV per formula unit

WH12C2N2S4
Space group Pnma (No. 62), 84 atoms in the conventional cell
Cell: a = 9.411 Å, b = 6.983 Å, c = 15.659 Å
H ×8 at 0.8834 0.3686 0.6012; neighbours 1 N at 1.03 Å
H ×4 at 0.0373 0.2500 0.5918; neighbours 1 N at 1.03 Å
H ×8 at 0.0118 0.3773 0.7341; neighbours 1 C at 1.09 Å
H ×4 at 0.8486 0.2500 0.7430; neighbours 1 C at 1.09 Å
H ×8 at 0.6234 0.3689 0.4346; neighbours 1 N at 1.03 Å
H ×4 at 0.7759 0.2500 0.4296; neighbours 1 N at 1.02 Å
H ×8 at 0.7192 0.1225 0.2915; neighbours 1 C at 1.09 Å
H ×4 at 0.5549 0.2500 0.2959; neighbours 1 C at 1.09 Å
W ×4 at 0.2543 0.2500 0.4481; neighbours 4 S at 2.18–2.21 Å
C ×4 at 0.9538 0.2500 0.7146; neighbours 3 H at 1.09 Å, 1 N at 1.48 Å
C ×4 at 0.6658 0.2500 0.3150; neighbours 3 H at 1.09 Å, 1 N at 1.48 Å
S ×4 at 0.0284 0.2500 0.4106; neighbours 1 W at 2.21 Å
S ×4 at 0.2753 0.2500 0.5879; neighbours 1 W at 2.20 Å
S ×8 at 0.3601 0.5037 0.3971; neighbours 1 W at 2.18 Å
N ×4 at 0.9389 0.2500 0.6208; neighbours 3 H at 1.03 Å, 1 C at 1.48 Å
N ×4 at 0.6722 0.2500 0.4096; neighbours 3 H at 1.02 Å, 1 C at 1.48 Å
Volume 257.3 Å³ per formula unit, formation energy -6.51 eV per formula unit

RbF3
Space group P2_12_12_1 (No. 19), 16 atoms in the conventional cell
Cell: a = 4.427 Å, b = 6.952 Å, c = 9.296 Å
Rb ×4 at 0.8776 0.9814 0.6308; neighbours 12 F at 2.77–3.41 Å
F ×4 at 0.9106 0.7809 0.3360; neighbours 4 Rb at 2.77–3.08 Å
F ×4 at 0.9574 0.3848 0.5794; neighbours 4 Rb at 2.85–3.36 Å
F ×4 at 0.1914 0.9485 0.3731; neighbours 4 Rb at 2.78–3.41 Å
Volume 71.5 Å³ per formula unit, formation energy -5.71 eV per formula unit

Cu2Mn3SnP6O24
Space group P1 (No. 1), 36 atoms in the conventional cell
Cell: a = 8.238 Å, b = 8.249 Å, c = 8.501 Å, α = 92.95 °, β = 117.05 °, γ = 118.50 °
Mn ×1 at 0.2895 0.8575 0.1503; neighbours 6 O at 1.86–2.26 Å
Mn ×1 at 0.7127 0.6410 0.3534; neighbours 6 O at 1.83–1.98 Å
Mn ×1 at 0.2895 0.3634 0.6479; neighbours 6 O at 1.87–2.25 Å
Cu ×1 at 0.0066 0.9971 0.0025; neighbours 6 O at 1.96–2.35 Å
Cu ×1 at 0.9938 0.4963 0.4874; neighbours 5 O at 2.00–2.26 Å
Sn ×1 at 0.7121 0.1397 0.8536; neighbours 6 O at 1.96–2.13 Å
P ×1 at 0.5184 0.2571 0.4627; neighbours 4 O at 1.50–1.57 Å
P ×1 at 0.1895 0.9564 0.7383; neighbours 4 O at 1.50–1.57 Å
P ×1 at 0.7958 0.5615 0.0433; neighbours 4 O at 1.48–1.55 Å
P ×1 at 0.4808 0.7418 0.5345; neighbours 4 O at 1.48–1.56 Å
P ×1 at 0.2253 0.4518 0.9744; neighbours 4 O at 1.50–1.57 Å
P ×1 at 0.7818 0.0383 0.2456; neighbours 4 O at 1.50–1.57 Å
O ×1 at 0.8053 0.8786 0.3141; neighbours 1 P at 1.53 Å, 1 Mn at 1.85 Å
O ×1 at 0.5926 0.6683 0.4805; neighbours 1 P at 1.52 Å, 1 Mn at 1.83 Å
O ×1 at 0.1535 0.9450 0.8992; neighbours 1 P at 1.52 Å, 1 Cu at 1.96 Å, 1 Mn at 2.26 Å
O ×1 at 0.4391 0.4807 0.1271; neighbours 1 P at 1.53 Å, 1 Mn at 1.87 Å
O ×1 at 0.4089 0.9851 0.7977; neighbours 1 P at 1.53 Å, 1 Sn at 1.98 Å
O ×1 at 0.0139 0.7536 0.5736; neighbours 1 P at 1.57 Å, 1 Mn at 1.98 Å, 1 Cu at 2.11 Å
O ×1 at 0.9860 0.7603 0.0687; neighbours 1 P at 1.55 Å, 1 Mn at 1.96 Å, 1 Cu at 2.01 Å
O ×1 at 0.8289 0.5761 0.2393; neighbours 1 P at 1.55 Å, 1 Mn at 1.85 Å, 1 Cu at 2.26 Å
O ×1 at 0.3718 0.8188 0.4000; neighbours 1 P at 1.48 Å, 1 Mn at 2.01 Å
O ×1 at 0.6952 0.4217 0.4355; neighbours 1 P at 1.57 Å, 1 Mn at 1.94 Å, 1 Cu at 2.04 Å
O ×1 at 0.6704 0.8977 0.7324; neighbours 1 P at 1.55 Å, 1 Sn at 1.99 Å, 1 Cu at 2.34 Å
O ×1 at 0.1954 0.6076 0.0269; neighbours 1 P at 1.50 Å, 1 Mn at 1.86 Å
O ×1 at 0.8247 0.3959 0.0107; neighbours 1 P at 1.53 Å, 1 Sn at 1.96 Å
O ×1 at 0.3450 0.0939 0.2714; neighbours 1 P at 1.52 Å, 1 Mn at 1.89 Å, 1 Cu at 2.35 Å
O ×1 at 0.2997 0.5784 0.5560; neighbours 1 P at 1.56 Å, 1 Mn at 1.96 Å, 1 Cu at 2.04 Å
O ×1 at 0.6553 0.2089 0.6194; neighbours 1 P at 1.52 Å, 1 Sn at 2.01 Å
O ×1 at 0.1930 0.4418 0.7817; neighbours 1 P at 1.53 Å, 1 Mn at 1.89 Å
O ×1 at 0.0391 0.2458 0.9492; neighbours 1 P at 1.57 Å, 1 Cu at 2.04 Å, 1 Sn at 2.09 Å
O ×1 at 0.9450 0.2376 0.4037; neighbours 1 P at 1.53 Å, 1 Cu at 2.00 Å, 1 Mn at 2.25 Å
O ×1 at 0.5520 0.9890 0.1588; neighbours 1 P at 1.50 Å, 1 Mn at 1.86 Å
O ×1 at 0.5871 0.5282 0.8918; neighbours 1 P at 1.48 Å, 1 Mn at 2.02 Å
O ×1 at 0.8313 0.0493 0.0869; neighbours 1 P at 1.57 Å, 1 Cu at 2.07 Å, 1 Sn at 2.13 Å
O ×1 at 0.3991 0.3211 0.5109; neighbours 1 P at 1.50 Å, 1 Mn at 1.87 Å
O ×1 at 0.1717 0.1148 0.6704; neighbours 1 P at 1.50 Å, 1 Mn at 1.87 Å
Volume 424.7 Å³ per formula unit, formation energy -76.85 eV per formula unit

* * *

Crystal structures (±1.2 kcal/mol per atom)

### ReN2
Space group Pca2_1 (No. 29), 12 atoms in the conventional cell
Cell: a = 4.982 Å, b = 4.810 Å, c = 4.802 Å
Re ×4 at 0.5612 0.2288 0.5419; neighbours 7 N at 1.92–2.18 Å
N ×4 at 0.1288 0.5754 0.1785; neighbours 3 Re at 1.92–2.03 Å
N ×4 at 0.2597 0.0661 0.7795; neighbours 4 Re at 2.04–2.18 Å
Volume 28.8 Å³ per formula unit, formation energy 37 kcal/mol

### Ti2ReFe
Space group Fm-3m (No. 225), 16 atoms in the conventional cell
Cell: a = 6.089 Å
Ti ×8 at 0.7500 0.7500 0.7500; neighbours 4 Re at 2.64 Å, 4 Fe at 2.64 Å, 6 Ti at 3.04 Å
Fe ×4 at 0.0000 0.0000 0.0000; neighbours 8 Ti at 2.64 Å, 6 Re at 3.04 Å
Re ×4 at 0.0000 0.0000 0.5000; neighbours 8 Ti at 2.64 Å, 6 Fe at 3.04 Å
Volume 56.5 Å³ per formula unit, formation energy -27 kcal/mol
Same arrangement of atoms: MgNbRu2, Ti2MnRh, FeNiAl2, MgNi2Ga